# Relaxed crystal structures (computed, ±3 kJ/mol per atom)

### ZrNbP3O12
Space group R3c (No. 161), 102 atoms in the conventional cell
Cell: a = 8.772 Å, c = 22.318 Å
Zr ×6 at 0.6667 0.3333 0.6942
Nb ×6 at 0.6667 0.3333 0.9752
P ×18 at 0.6083 0.6551 0.9166
O ×18 at 0.5280 0.6850 0.9716
O ×18 at 0.8000 0.9582 0.6946
O ×18 at 0.6828 0.1414 0.7406
O ×18 at 0.6199 0.4861 0.9257
Volume 247.9 Å³ per formula unit, formation energy -4687 kJ/mol
Same arrangement of atoms: SnTaP3O12, ZnZrS3O12, MgHfS3O12, HfNbP3O12

### Pb14Nb10O39
Space group P2_1 (No. 4), 126 atoms in the conventional cell
Cell: a = 12.591 Å, b = 8.796 Å, c = 18.527 Å, β = 106.65 °
Nb: neighbours 5 to 6 O at 1.76–2.40 Å
Pb: neighbours 4 to 7 O at 2.17–3.08 Å
O: neighbours 0 to 3 Nb at 1.76–2.40 Å, 0 to 4 Pb at 2.17–3.08 Å
Volume 982.9 Å³ per formula unit, formation energy -12565 kJ/mol

### PbNb2O6
Space group R3m (No. 160), 81 atoms in the conventional cell
Cell: a = 10.476 Å, c = 11.486 Å
Nb ×18 at 0.3389 0.3204 0.5029
Pb ×3 at 0.0000 0.0000 0.0055
Pb ×3 at 0.0000 0.0000 0.3510
Pb ×3 at 0.0000 0.0000 0.6524
O ×9 at 0.6983 0.8491 0.7867
O ×18 at 0.7220 0.0011 0.3220
O ×9 at 0.9065 0.0935 0.5140
O ×9 at 0.4708 0.2354 0.4617
O ×9 at 0.6371 0.8185 0.5186
Volume 121.3 Å³ per formula unit, formation energy -2196 kJ/mol

### Pb3Nb4O13
Space group R3 (No. 146), 60 atoms in the conventional cell
Cell: a = 7.473 Å, c = 18.199 Å
Nb ×3 at 0.0000 0.0000 0.4992
Nb ×9 at 0.8075 0.1405 0.6654
Pb ×9 at 0.5096 0.5161 0.4918
O ×9 at 0.1283 0.8730 0.4427
O ×9 at 0.8796 0.1256 0.3160
O ×9 at 0.8748 0.1237 0.5647
O ×9 at 0.1260 0.8783 0.6937
O ×3 at 0.0000 0.0000 0.8521
Volume 293.4 Å³ per formula unit, formation energy -4630 kJ/mol

### Pb2Nb2O7
Space group P1 (No. 1), 22 atoms in the conventional cell
Cell: a = 7.479 Å, b = 7.522 Å, c = 7.544 Å, α = 119.54 °, β = 118.72 °, γ = 91.15 °
Nb ×1 at 0.6175 0.8564 0.7403
Nb ×1 at 0.1131 0.8535 0.7315
Nb ×1 at 0.1020 0.3635 0.2066
Nb ×1 at 0.1337 0.8948 0.2667
Pb ×1 at 0.6181 0.3404 0.2405
Pb ×1 at 0.6413 0.8794 0.2739
Pb ×1 at 0.1459 0.3900 0.7634
Pb ×1 at 0.6227 0.3814 0.7546
O ×1 at 0.8164 0.2442 0.5988
O ×1 at 0.8055 0.8285 0.6207
O ×1 at 0.7954 0.8074 0.9795
O ×1 at 0.8043 0.1887 0.9937
O ×1 at 0.1863 0.1957 0.9941
O ×1 at 0.1661 0.8117 0.9793
O ×1 at 0.0582 0.5686 0.1231
O ×1 at 0.1690 0.1831 0.3514
O ×1 at 0.4257 0.9434 0.4853
O ×1 at 0.0481 0.9354 0.4824
O ×1 at 0.4249 0.5680 0.4884
O ×1 at 0.0535 0.5623 0.4939
O ×1 at 0.4184 0.9413 0.8476
O ×1 at 0.5838 0.5123 0.0842
Volume 152.4 Å³ per formula unit, formation energy -2388 kJ/mol

### Pb6Nb8O25
Space group C2 (No. 5), 78 atoms in the conventional cell
Cell: a = 10.491 Å, b = 10.651 Å, c = 10.449 Å, β = 90.21 °
Nb ×4 at 0.8701 0.1355 0.3730
Nb ×4 at 0.6187 0.3844 0.3751
Nb ×4 at 0.8733 0.6359 0.8727
Nb ×4 at 0.1289 0.3858 0.8813
Pb ×4 at 0.8685 0.3879 0.6370
Pb ×4 at 0.1235 0.6333 0.6303
Pb ×4 at 0.1051 0.1238 0.1086
O ×2 at 0.0000 0.6705 0.0000
O ×4 at 0.0005 0.9987 0.6834
O ×2 at 0.0000 0.1841 0.5000
O ×4 at 0.2529 0.4296 0.7512
O ×4 at 0.3051 0.4953 0.5002
O ×4 at 0.1889 0.4975 0.0014
O ×4 at 0.0022 0.4951 0.8015
O ×4 at 0.2489 0.7474 0.4440
O ×2 at 0.0000 0.5082 0.5000
O ×4 at 0.0600 0.7444 0.2543
O ×2 at 0.0000 0.8008 0.5000
O ×4 at 0.7447 0.7415 0.9348
O ×4 at 0.0624 0.2439 0.7526
O ×2 at 0.0000 0.3117 0.0000
O ×4 at 0.2418 0.5573 0.2586
Volume 583.8 Å³ per formula unit, formation energy -8964 kJ/mol

### Pb15Nb13O50
Space group P1 (No. 1), 78 atoms in the conventional cell
Cell: a = 7.516 Å, b = 7.517 Å, c = 22.643 Å, α = 89.72 °, β = 80.57 °, γ = 60.08 °
Nb: neighbours 6 O at 1.82–2.18 Å
Pb: neighbours 5 to 9 O at 1.96–3.07 Å
O: neighbours 0 to 2 Nb at 1.82–2.18 Å, 1 to 5 Pb at 1.96–3.07 Å
Volume 1089.4 Å³ per formula unit, formation energy -16148 kJ/mol

### Pb2Nb2Se4O15
Space group C2/c (No. 15), 92 atoms in the conventional cell
Cell: a = 26.409 Å, b = 6.965 Å, c = 7.672 Å, β = 94.41 °
Nb ×8 at 0.4286 0.4918 0.2633
Pb ×8 at 0.2027 0.6121 0.3131
Se ×8 at 0.3108 0.6099 0.0604
Se ×8 at 0.4211 0.9288 0.4867
O ×8 at 0.2819 0.7668 0.1857
O ×8 at 0.2660 0.4348 0.0458
O ×8 at 0.3510 0.4968 0.2136
O ×8 at 0.4248 0.7786 0.6642
O ×8 at 0.3599 0.9851 0.4709
O ×8 at 0.4255 0.7747 0.3123
O ×8 at 0.4245 0.4230 0.4858
O ×4 at 0.0000 0.9990 0.2500
Volume 351.7 Å³ per formula unit, formation energy -3521 kJ/mol